Crystal structures (calculated, from a machine-learned potential, ±3 kJ/mol per atom)

### LiMnC2O6
Space group Cc (No. 9), 40 atoms in the conventional cell
Cell: a = 5.336 Å, b = 11.939 Å, c = 7.842 Å, β = 102.79 °
Li ×4 at 0.3823 0.8515 0.6806; neighbours 4 O at 1.89–2.09 Å
Mn ×4 at 0.5025 0.6338 0.5004; neighbours 6 O at 1.91–2.22 Å, 1 C at 2.36 Å
C ×4 at 0.7235 0.6751 0.7885; neighbours 3 O at 1.25–1.30 Å, 1 Mn at 2.36 Å
C ×4 at 0.9027 0.9300 0.7028; neighbours 3 O at 1.23–1.33 Å
O ×4 at 0.8499 0.6946 0.9400; neighbours 1 C at 1.25 Å, 1 Li at 1.94 Å, 1 Mn at 2.22 Å
O ×4 at 0.1346 0.9110 0.8020; neighbours 1 C at 1.33 Å, 1 Mn at 1.92 Å, 1 Li at 1.93 Å
O ×4 at 0.8284 0.6467 0.6598; neighbours 1 C at 1.30 Å, 1 Mn at 1.91 Å
O ×4 at 0.4750 0.6835 0.7395; neighbours 1 C at 1.30 Å, 1 Mn at 2.00 Å, 1 Li at 2.09 Å
O ×4 at 0.7243 0.8966 0.7774; neighbours 1 C at 1.29 Å, 1 Li at 1.89 Å, 1 Mn at 2.06 Å
O ×4 at 0.8713 0.9744 0.5576; neighbours 1 C at 1.23 Å, 1 Mn at 2.11 Å
Volume 121.8 Å³ per formula unit, formation energy -1659 kJ/mol

---

### LiMn2C4O12
Space group P2_1 (No. 4), 38 atoms in the conventional cell
Cell: a = 7.473 Å, b = 9.342 Å, c = 7.950 Å, β = 108.50 °
Li ×2 at 0.7426 0.4132 0.1073; neighbours 4 O at 1.84–2.16 Å
Mn ×2 at 0.2914 0.3660 0.8077; neighbours 5 O at 1.85–2.02 Å, 1 Mn at 2.71 Å
Mn ×2 at 0.8209 0.1322 0.3192; neighbours 5 O at 1.85–2.04 Å, 1 Mn at 2.71 Å
C ×2 at 0.5201 0.1128 0.9945; neighbours 3 O at 1.25–1.30 Å
C ×2 at 0.4728 0.5070 0.5844; neighbours 3 O at 1.26–1.29 Å
C ×2 at 0.0124 0.9894 0.1108; neighbours 3 O at 1.22–1.31 Å
C ×2 at 0.0044 0.3976 0.4777; neighbours 3 O at 1.27–1.28 Å
O ×2 at 0.3835 0.1645 0.8740; neighbours 1 C at 1.25 Å, 1 Mn at 2.02 Å
O ×2 at 0.4826 0.4762 0.9767; neighbours 1 C at 1.30 Å, 1 Mn at 1.92 Å, 1 Li at 1.98 Å
O ×2 at 0.3413 0.6908 0.9124; neighbours 1 C at 1.29 Å, 1 Mn at 1.94 Å, 1 Li at 2.16 Å
O ×2 at 0.4135 0.0062 0.5090; neighbours 1 C at 1.29 Å
O ×2 at 0.4386 0.3873 0.6402; neighbours 1 C at 1.26 Å, 1 Mn at 1.99 Å
O ×2 at 0.4076 0.6273 0.6084; neighbours 1 C at 1.26 Å, 1 Mn at 1.97 Å
O ×2 at 0.8578 0.4820 0.9513; neighbours 1 C at 1.22 Å, 1 Li at 1.84 Å
O ×2 at 0.0143 0.0873 0.2295; neighbours 1 C at 1.31 Å, 1 Mn at 1.85 Å
O ×2 at 0.8688 0.9005 0.0607; neighbours 1 C at 1.31 Å, 1 Mn at 1.85 Å
O ×2 at 0.8766 0.3460 0.3455; neighbours 1 C at 1.27 Å, 1 Li at 1.94 Å, 1 Mn at 2.04 Å
O ×2 at 0.9452 0.0282 0.5275; neighbours 1 C at 1.28 Å, 1 Mn at 1.89 Å
O ×2 at 0.9205 0.8158 0.3886; neighbours 1 C at 1.28 Å, 1 Mn at 1.90 Å
Volume 263.2 Å³ per formula unit, formation energy -2814 kJ/mol

---

### Li3MnCPO7
Space group P2_1/c (No. 14), 52 atoms in the conventional cell
Cell: a = 8.533 Å, b = 6.394 Å, c = 9.500 Å, β = 93.10 °
Li ×4 at 0.8924 0.7377 0.8899; neighbours 4 O at 1.90–2.20 Å
Li ×4 at 0.7116 0.9906 0.6238; neighbours 5 O at 2.00–2.46 Å
Li ×4 at 0.6303 0.2529 0.8881; neighbours 5 O at 1.99–2.11 Å
Mn ×4 at 0.7461 0.4846 0.6233; neighbours 6 O at 2.11–2.42 Å
P ×4 at 0.5946 0.7441 0.8590; neighbours 4 O at 1.53–1.55 Å
C ×4 at 0.9457 0.2289 0.8577; neighbours 3 O at 1.27–1.31 Å
O ×4 at 0.9254 0.2196 0.9896; neighbours 1 C at 1.28 Å, 1 Li at 1.90 Å, 1 Mn at 2.42 Å
O ×4 at 0.9118 0.7253 0.6858; neighbours 1 C at 1.31 Å, 2 Li at 1.96–2.46 Å, 1 Mn at 2.15 Å
O ×4 at 0.8306 0.2422 0.7670; neighbours 1 C at 1.27 Å, 2 Li at 2.11–2.31 Å, 1 Mn at 2.16 Å
O ×4 at 0.6856 0.9394 0.9107; neighbours 1 P at 1.54 Å, 2 Li at 2.07–2.20 Å, 1 Mn at 2.11 Å
O ×4 at 0.6929 0.5583 0.9144; neighbours 1 P at 1.53 Å, 3 Li at 2.01–2.08 Å
O ×4 at 0.5739 0.2419 0.5934; neighbours 1 P at 1.53 Å, 2 Li at 2.00–2.03 Å, 1 Mn at 2.14 Å
O ×4 at 0.5886 0.7404 0.6960; neighbours 1 P at 1.55 Å, 2 Li at 1.99–2.05 Å, 1 Mn at 2.25 Å
Volume 129.4 Å³ per formula unit, formation energy -2914 kJ/mol

---

### Li2MnCPO7
Space group P-1 (No. 2), 24 atoms in the conventional cell
Cell: a = 4.997 Å, b = 6.135 Å, c = 8.411 Å, α = 95.21 °, β = 91.98 °, γ = 93.42 °
Li ×2 at 0.8252 0.4733 0.2870; neighbours 5 O at 1.92–2.32 Å
Li ×2 at 0.7243 0.9752 0.2748; neighbours 5 O at 1.91–2.47 Å
Mn ×2 at 0.7092 0.7518 0.8506; neighbours 6 O at 1.92–2.25 Å
P ×2 at 0.1954 0.7414 0.0753; neighbours 4 O at 1.52–1.56 Å
C ×2 at 0.2261 0.2476 0.4412; neighbours 3 O at 1.25–1.31 Å
O ×2 at 0.7698 0.7452 0.4098; neighbours 1 C at 1.25 Å, 2 Li at 1.91 Å
O ×2 at 0.4463 0.2795 0.3638; neighbours 1 C at 1.31 Å, 1 Mn at 1.93 Å, 2 Li at 2.32–2.47 Å
O ×2 at 0.0116 0.2131 0.3504; neighbours 1 C at 1.29 Å, 2 Li at 2.00–2.03 Å, 1 Mn at 2.25 Å
O ×2 at 0.1974 0.5508 0.1804; neighbours 1 P at 1.53 Å, 1 Mn at 1.94 Å, 1 Li at 2.14 Å
O ×2 at 0.3577 0.9406 0.1612; neighbours 1 P at 1.53 Å, 1 Mn at 1.95 Å, 1 Li at 2.03 Å
O ×2 at 0.8992 0.8017 0.0540; neighbours 1 P at 1.56 Å, 1 Mn at 1.92 Å, 1 Li at 2.28 Å
O ×2 at 0.6863 0.3179 0.0862; neighbours 1 P at 1.52 Å, 1 Li at 1.95 Å, 1 Mn at 2.09 Å
Volume 128.1 Å³ per formula unit, formation energy -2586 kJ/mol

---

### Li3MnCPO7
Space group P-1 (No. 2), 26 atoms in the conventional cell
Cell: a = 5.151 Å, b = 6.409 Å, c = 8.426 Å, α = 94.87 °, β = 95.31 °, γ = 93.89 °
Li ×2 at 0.0872 0.2828 0.6296; neighbours 4 O at 1.91–2.13 Å
Li ×2 at 0.2903 0.9600 0.2454; neighbours 4 O at 1.95–2.04 Å
Li ×2 at 0.3804 0.4770 0.2587; neighbours 4 O at 1.92–2.03 Å
Mn ×2 at 0.1846 0.7644 0.8522; neighbours 6 O at 2.10–2.38 Å
P ×2 at 0.2847 0.2585 0.9152; neighbours 4 O at 1.53–1.55 Å
C ×2 at 0.2896 0.7494 0.5454; neighbours 3 O at 1.28 Å
O ×2 at 0.9430 0.2735 0.4115; neighbours 1 C at 1.29 Å, 1 Li at 1.91 Å, 1 Mn at 2.25 Å
O ×2 at 0.1018 0.0822 0.8183; neighbours 1 P at 1.54 Å, 2 Li at 2.04–2.13 Å, 1 Mn at 2.15 Å
O ×2 at 0.1895 0.3130 0.0788; neighbours 1 P at 1.53 Å, 1 Li at 1.92 Å, 1 Mn at 2.10 Å
O ×2 at 0.2761 0.4450 0.8105; neighbours 1 P at 1.55 Å, 2 Li at 1.92–1.96 Å, 1 Mn at 2.14 Å
O ×2 at 0.3187 0.7329 0.3949; neighbours 1 C at 1.29 Å, 3 Li at 1.98–2.08 Å
O ×2 at 0.4341 0.8070 0.0674; neighbours 1 P at 1.53 Å, 1 Li at 1.95 Å, 1 Mn at 2.11 Å
O ×2 at 0.5166 0.2149 0.3462; neighbours 1 C at 1.28 Å, 2 Li at 2.02–2.03 Å, 1 Mn at 2.38 Å
Volume 137.6 Å³ per formula unit, formation energy -2924 kJ/mol

---

### Li5Mn2C2P2O14
Space group P-1 (No. 2), 50 atoms in the conventional cell
Cell: a = 7.815 Å, b = 8.219 Å, c = 9.435 Å, α = 111.04 °, β = 102.43 °, γ = 103.22 °
Li ×2 at 0.5334 0.8246 0.1005; neighbours 4 O at 1.90–2.48 Å
Li ×2 at 0.8233 0.3111 0.2444; neighbours 5 O at 1.94–2.40 Å
Li ×2 at 0.9911 0.0267 0.2408; neighbours 4 O at 1.94–2.03 Å
Li ×2 at 0.1761 0.6819 0.2029; neighbours 4 O at 1.95–2.05 Å
Li ×2 at 0.4903 0.5371 0.2445; neighbours 4 O at 1.96–2.01 Å
Mn ×2 at 0.4535 0.2062 0.3428; neighbours 6 O at 1.91–2.30 Å
Mn ×2 at 0.9388 0.7142 0.3645; neighbours 6 O at 2.07–2.38 Å
P ×2 at 0.6866 0.9554 0.4222; neighbours 4 O at 1.52–1.56 Å
P ×2 at 0.2000 0.4514 0.4074; neighbours 4 O at 1.52–1.55 Å
C ×2 at 0.2615 0.0229 0.0493; neighbours 3 O at 1.26–1.32 Å
C ×2 at 0.7562 0.5066 0.0562; neighbours 3 O at 1.26–1.31 Å
O ×2 at 0.9051 0.6329 0.0891; neighbours 1 C at 1.26 Å, 1 Li at 2.03 Å, 1 Mn at 2.38 Å
O ×2 at 0.4165 0.1438 0.0783; neighbours 1 C at 1.28 Å, 1 Li at 1.90 Å, 1 Mn at 2.30 Å
O ×2 at 0.8438 0.0915 0.0897; neighbours 1 C at 1.26 Å, 2 Li at 1.94 Å
O ×2 at 0.2211 0.0213 0.1772; neighbours 1 C at 1.32 Å, 1 Mn at 1.96 Å, 1 Li at 2.02 Å
O ×2 at 0.3465 0.6087 0.0895; neighbours 1 C at 1.29 Å, 3 Li at 1.95–1.99 Å
O ×2 at 0.7035 0.4870 0.1731; neighbours 1 C at 1.31 Å, 2 Li at 2.00–2.11 Å, 1 Mn at 2.17 Å
O ×2 at 0.8158 0.9023 0.3252; neighbours 1 P at 1.54 Å, 2 Li at 1.99–2.48 Å, 1 Mn at 2.10 Å
O ×2 at 0.3520 0.3988 0.3388; neighbours 1 P at 1.54 Å, 1 Mn at 1.93 Å, 1 Li at 1.96 Å
O ×2 at 0.0764 0.5065 0.2982; neighbours 1 P at 1.52 Å, 2 Li at 2.05–2.07 Å, 1 Mn at 2.20 Å
O ×2 at 0.5499 0.0075 0.3141; neighbours 1 P at 1.56 Å, 1 Mn at 1.91 Å, 1 Li at 1.99 Å
O ×2 at 0.2059 0.8873 0.4127; neighbours 1 P at 1.52 Å, 1 Li at 2.01 Å, 1 Mn at 2.09 Å
O ×2 at 0.0773 0.2862 0.4200; neighbours 1 P at 1.53 Å, 2 Li at 2.03–2.40 Å, 1 Mn at 2.07 Å
O ×2 at 0.5788 0.7838 0.4368; neighbours 1 P at 1.54 Å, 1 Li at 2.01 Å, 1 Mn at 2.12 Å
O ×2 at 0.7035 0.3853 0.4232; neighbours 1 P at 1.55 Å, 1 Mn at 1.95 Å, 1 Li at 2.07 Å
Volume 260.2 Å³ per formula unit, formation energy -5500 kJ/mol

---

### Li7Mn3C3P3O21
Space group P2_1/m (No. 11), 74 atoms in the conventional cell
Cell: a = 5.013 Å, b = 18.722 Å, c = 8.352 Å, β = 91.69 °
Li ×2 at 0.7472 0.7500 0.9658; neighbours 3 O at 1.89–2.07 Å
Li ×4 at 0.1856 0.3469 0.7243; neighbours 4 O at 1.94–2.19 Å
Li ×4 at 0.2727 0.6717 0.7661; neighbours 5 O at 1.91–2.43 Å
Li ×4 at 0.3106 0.9870 0.7912; neighbours 5 O at 1.96–2.24 Å
Mn ×4 at 0.8016 0.5845 0.6606; neighbours 6 O at 1.91–2.27 Å
Mn ×2 at 0.7405 0.2500 0.6336; neighbours 6 O at 2.10–2.42 Å
P ×4 at 0.6769 0.4198 0.5690; neighbours 4 O at 1.51–1.56 Å
P ×2 at 0.7569 0.7500 0.5948; neighbours 4 O at 1.52–1.55 Å
C ×4 at 0.7391 0.9166 0.9570; neighbours 3 O at 1.25–1.31 Å
C ×2 at 0.7000 0.2500 0.9464; neighbours 3 O at 1.27–1.29 Å
O ×4 at 0.9549 0.5734 0.8745; neighbours 1 C at 1.31 Å, 1 Mn at 1.94 Å, 1 Li at 2.24 Å
O ×2 at 0.9402 0.2500 0.9011; neighbours 1 C at 1.27 Å, 1 Li at 1.89 Å, 1 Mn at 2.42 Å
O ×4 at 0.2571 0.4201 0.8934; neighbours 1 C at 1.25 Å, 2 Li at 1.96–1.99 Å
O ×2 at 0.3591 0.7500 0.9052; neighbours 1 C at 1.28 Å, 3 Li at 1.91–2.00 Å
O ×4 at 0.5280 0.5970 0.8698; neighbours 1 C at 1.29 Å, 2 Li at 2.01–2.07 Å, 1 Mn at 2.27 Å
O ×2 at 0.5042 0.2500 0.8424; neighbours 1 C at 1.29 Å, 1 Li at 2.07 Å, 1 Mn at 2.14 Å
O ×4 at 0.8151 0.3601 0.6595; neighbours 1 P at 1.51 Å, 1 Li at 1.94 Å, 1 Mn at 2.10 Å
O ×4 at 0.6771 0.4882 0.6693; neighbours 1 P at 1.53 Å, 1 Mn at 1.91 Å, 1 Li at 2.18 Å
O ×4 at 0.8761 0.6859 0.6904; neighbours 1 P at 1.55 Å, 1 Mn at 1.95 Å, 1 Li at 2.09 Å
O ×4 at 0.1980 0.5681 0.5944; neighbours 1 P at 1.54 Å, 2 Li at 2.01–2.43 Å, 1 Mn at 2.10 Å
O ×2 at 0.1579 0.2500 0.5782; neighbours 1 P at 1.52 Å, 1 Mn at 2.16 Å, 2 Li at 2.19 Å
O ×4 at 0.3783 0.3978 0.5396; neighbours 1 P at 1.56 Å, 1 Mn at 1.91 Å, 1 Li at 2.08 Å
O ×2 at 0.4509 0.7500 0.5983; neighbours 1 P at 1.54 Å, 1 Mn at 2.14 Å, 2 Li at 2.23 Å
Volume 391.8 Å³ per formula unit, formation energy -8072 kJ/mol

---

### Li3MnCPO7
Space group P2_1 (No. 4), 26 atoms in the conventional cell
Cell: a = 4.998 Å, b = 6.545 Å, c = 8.374 Å, β = 91.07 °
Li ×2 at 0.9633 0.4836 0.9977; neighbours 5 O at 1.99–2.13 Å
Li ×2 at 0.5903 0.7726 0.1675; neighbours 5 O at 1.96–2.32 Å
Li ×2 at 0.5593 0.6359 0.5158; neighbours 3 O at 1.89–1.93 Å
Mn ×2 at 0.9578 0.2521 0.2802; neighbours 6 O at 2.04–2.58 Å
P ×2 at 0.0466 0.7500 0.3258; neighbours 4 O at 1.53–1.54 Å
C ×2 at 0.4708 0.2583 0.1276; neighbours 3 O at 1.28 Å
O ×2 at 0.6578 0.2783 0.0267; neighbours 1 C at 1.28 Å, 2 Li at 2.03–2.05 Å, 1 Mn at 2.58 Å
O ×2 at 0.2270 0.2462 0.0758; neighbours 1 C at 1.29 Å, 3 Li at 2.05–2.25 Å, 1 Mn at 2.20 Å
O ×2 at 0.9334 0.9348 0.2319; neighbours 1 P at 1.54 Å, 2 Li at 2.03–2.08 Å, 1 Mn at 2.12 Å
O ×2 at 0.9543 0.5644 0.2267; neighbours 1 P at 1.54 Å, 2 Li at 1.99–2.32 Å, 1 Mn at 2.09 Å
O ×2 at 0.5235 0.2488 0.2778; neighbours 1 C at 1.28 Å, 1 Li at 1.93 Å, 1 Mn at 2.17 Å
O ×2 at 0.3499 0.7646 0.3498; neighbours 1 P at 1.53 Å, 2 Li at 1.92–1.96 Å
O ×2 at 0.9105 0.7366 0.4887; neighbours 1 P at 1.54 Å, 1 Li at 1.89 Å, 1 Mn at 2.04 Å
Volume 136.9 Å³ per formula unit, formation energy -2925 kJ/mol